# Polymorphs of Ca9MnP7O28 (calculated, machine-learned potential, ±7 meV/atom)

1) Cc, 565.2 Å³ per formula unit, energy above the lowest 0 meV/atom; a = 17.790 Å, b = 10.314 Å, c = 13.705 Å, β = 116.0 °
   Ca: 8 to 9 O at 2.29–2.90 Å
   Mn: 6 O at 1.94–2.17 Å
   P: 4 O at 1.51–1.60 Å
   O: 1 P at 1.51–1.60 Å, 0 to 1 Mn at 1.94–2.17 Å, 2 to 3 Ca at 2.29–2.90 Å

2) Cc, 569.7 Å³ per formula unit, energy above the lowest 10 meV/atom; a = 17.739 Å, b = 10.292 Å, c = 13.843 Å, β = 115.6 °
   Ca: 8 to 9 O at 2.26–3.09 Å
   Mn: 6 O at 1.92–2.18 Å
   P: 4 O at 1.51–1.59 Å
   O: 1 P at 1.51–1.59 Å, 2 to 3 Ca at 2.26–3.09 Å, 0 to 1 Mn at 1.92–2.18 Å